## Relaxed crystal structures (computed, machine-learned potential, ±0.05 eV/atom)

BiI3O11
Space group P-1 (No. 2), 30 atoms in the conventional cell
Cell: a = 7.089 Å, b = 7.544 Å, c = 10.759 Å, α = 98.12 °, β = 104.95 °, γ = 110.39 °
Bi ×2 at 0.4118 0.5777 0.2216; neighbours 7 O at 2.22–2.66 Å
I ×2 at 0.7743 0.7233 0.5548; neighbours 3 O at 1.78–1.83 Å
I ×2 at 0.7715 0.3585 0.1643; neighbours 3 O at 1.78–1.86 Å
I ×2 at 0.8257 0.8632 0.0813; neighbours 3 O at 1.80–1.83 Å
O ×2 at 0.6061 0.7912 0.4294; neighbours 1 I at 1.82 Å, 1 Bi at 2.31 Å
O ×2 at 0.5791 0.6223 0.6360; neighbours 1 I at 1.83 Å, 1 Bi at 2.30 Å
O ×2 at 0.9368 0.9579 0.6664; neighbours 1 I at 1.78 Å
O ×2 at 0.7251 0.5567 0.2584; neighbours 1 I at 1.86 Å, 1 Bi at 2.22 Å
O ×2 at 0.0447 0.4411 0.2698; neighbours 1 I at 1.80 Å, 1 Bi at 2.66 Å
O ×2 at 0.8053 0.4671 0.0305; neighbours 1 I at 1.78 Å, 1 Bi at 2.66 Å
O ×2 at 0.8801 0.0993 0.0457; neighbours 1 I at 1.80 Å
O ×2 at 0.6455 0.7171 0.9138; neighbours 1 I at 1.83 Å, 1 Bi at 2.32 Å
O ×2 at 0.6135 0.8504 0.1479; neighbours 1 I at 1.81 Å, 1 Bi at 2.43 Å
O ×2 at 0.6736 0.1548 0.3810; neighbours 1 O at 1.21 Å
O ×2 at 0.7835 0.2395 0.4949; neighbours 1 O at 1.21 Å
Volume 251.9 Å³ per formula unit, formation energy −0.420 eV/atom

---

YbHgSn
Space group P6_3mc (No. 186), 6 atoms in the conventional cell
Cell: a = 4.783 Å, c = 7.589 Å
Yb ×2 at 0.0000 0.0000 0.7505; neighbours 6 Hg at 3.12–3.62 Å, 6 Sn at 3.20–3.52 Å, 2 Yb at 3.79 Å
Sn ×2 at 0.6667 0.3333 0.5378; neighbours 4 Hg at 2.86–3.06 Å, 6 Yb at 3.20–3.52 Å
Hg ×2 at 0.6667 0.3333 0.9416; neighbours 4 Sn at 2.86–3.06 Å, 6 Yb at 3.12–3.62 Å
Volume 75.2 Å³ per formula unit, formation energy −0.648 eV/atom
Same arrangement of atoms: SrHgPb, YbHgPb

---

LaNdTl2
Space group Fm-3m (No. 225), 16 atoms in the conventional cell
Cell: a = 7.764 Å
La ×4 at 0.0000 0.5000 0.0000; neighbours 8 Tl at 3.36 Å, 6 Nd at 3.88 Å
Nd ×4 at 0.0000 0.5000 0.5000; neighbours 8 Tl at 3.36 Å, 6 La at 3.88 Å
Tl ×8 at 0.7500 0.7500 0.7500; neighbours 4 Nd at 3.36 Å, 4 La at 3.36 Å
Volume 117.0 Å³ per formula unit, formation energy −0.564 eV/atom
Same arrangement of atoms: CaLaAg2, YLuCu2, FeTc2Cl, CaSmAg2

---

YbAl2Ga2
Space group I4/mmm (No. 139), 10 atoms in the conventional cell
Cell: a = 4.214 Å, c = 10.945 Å
Yb ×2 at 0.5000 0.5000 0.5000; neighbours 8 Ga at 3.22 Å, 8 Al at 3.45 Å, 4 Yb at 4.21 Å
Al ×4 at 0.0000 0.5000 0.2500; neighbours 4 Ga at 2.59 Å, 4 Al at 2.98 Å, 4 Yb at 3.45 Å
Ga ×4 at 0.5000 0.5000 0.1118; neighbours 1 Ga at 2.45 Å, 4 Al at 2.59 Å, 4 Yb at 3.22 Å
Volume 97.2 Å³ per formula unit, formation energy −0.395 eV/atom
Same arrangement of atoms: ErFe2Ge2, ErPd2Si2, LaMn2Si2, NpRh2Si2

---

H2SiO
Space group C2 (No. 5), 8 atoms in the conventional cell
Cell: a = 8.417 Å, b = 4.085 Å, c = 2.779 Å, β = 102.95 °
Si ×2 at 0.5000 0.1654 0.5000; neighbours 2 H at 1.47 Å, 2 O at 1.64 Å
H ×4 at 0.6483 0.9628 0.6021; neighbours 1 Si at 1.47 Å
O ×2 at 0.5000 0.3805 0.0000; neighbours 2 Si at 1.64 Å
Volume 46.6 Å³ per formula unit, formation energy −1.072 eV/atom

---

Rb3Ti3Te11
Space group P2_1/c (No. 14), 68 atoms in the conventional cell
Cell: a = 10.521 Å, b = 14.968 Å, c = 17.610 Å, β = 123.74 °
Rb ×4 at 0.5721 0.4743 0.6469; neighbours 9 Te at 3.55–4.10 Å, 3 Ti at 4.23–4.54 Å, 3 Rb at 4.58–5.39 Å
Rb ×4 at 0.2852 0.3811 0.0589; neighbours 10 Te at 3.68–4.12 Å, 2 Rb at 5.01–5.25 Å
Rb ×4 at 0.9244 0.3895 0.3780; neighbours 12 Te at 3.61–4.21 Å, 1 Ti at 4.37 Å, 3 Rb at 4.93–5.39 Å
Ti ×4 at 0.0459 0.8114 0.8218; neighbours 7 Te at 2.78–2.87 Å, 2 Ti at 3.17–3.46 Å, 1 Rb at 4.47 Å
Ti ×4 at 0.6575 0.2842 0.4790; neighbours 6 Te at 2.63–2.93 Å, 2 Ti at 3.15–3.17 Å, 3 Rb at 4.23–4.54 Å
Ti ×4 at 0.6518 0.6991 0.1800; neighbours 7 Te at 2.71–2.90 Å, 2 Ti at 3.15–3.46 Å
Te ×4 at 0.8578 0.9353 0.6885; neighbours 2 Ti at 2.78–2.90 Å, 2 Te at 2.79–3.21 Å, 2 Rb at 3.82–3.99 Å
Te ×4 at 0.3131 0.7849 0.3651; neighbours 2 Ti at 2.78–2.86 Å, 1 Te at 2.91 Å, 3 Rb at 3.89–4.10 Å
Te ×4 at 0.2145 0.5592 0.4551; neighbours 2 Ti at 2.63–2.79 Å, 4 Rb at 3.61–4.02 Å
Te ×4 at 0.5517 0.2938 0.3038; neighbours 2 Ti at 2.64–2.71 Å, 3 Rb at 3.67–3.97 Å
Te ×4 at 0.1698 0.3359 0.6290; neighbours 2 Ti at 2.85–2.87 Å, 2 Te at 2.88–3.11 Å, 3 Rb at 3.76–4.21 Å
Te ×4 at 0.9109 0.3512 0.8174; neighbours 1 Te at 2.79 Å, 1 Ti at 2.79 Å, 3 Rb at 3.64–3.90 Å
Te ×4 at 0.4192 0.6040 0.0250; neighbours 2 Ti at 2.81–2.84 Å, 2 Te at 2.91–3.11 Å, 2 Rb at 3.80–4.12 Å
Te ×4 at 0.6409 0.6936 0.5475; neighbours 2 Ti at 2.78–2.93 Å, 1 Te at 2.82 Å, 4 Rb at 3.69–4.19 Å
Te ×4 at 0.4072 0.4684 0.7763; neighbours 1 Ti at 2.79 Å, 3 Te at 3.11–3.21 Å, 3 Rb at 3.55–3.68 Å
Te ×4 at 0.9375 0.3002 0.0427; neighbours 2 Ti at 2.80–2.84 Å, 1 Te at 2.88 Å, 2 Rb at 3.71–4.01 Å
Te ×4 at 0.1413 0.3427 0.2666; neighbours 1 Te at 2.82 Å, 2 Ti at 2.82–2.87 Å, 2 Rb at 3.72–3.81 Å
Volume 576.5 Å³ per formula unit, formation energy −0.803 eV/atom

* * *

CoTb7I12
Space group R-3 (No. 148), 60 atoms in the conventional cell
Cell: a = 15.295 Å, c = 10.548 Å
Tb ×3 at 0.3333 0.6667 0.1667; neighbours 6 I at 3.05 Å
Tb ×18 at 0.3771 0.8245 0.5249; neighbours 5 I at 3.09–3.28 Å
Co ×3 at 0.3333 0.6667 0.6667
I ×18 at 0.2001 0.7185 0.3276; neighbours 3 Tb at 3.05–3.16 Å
I ×18 at 0.5869 0.5705 0.3386; neighbours 3 Tb at 3.09–3.28 Å
Volume 712.3 Å³ per formula unit, formation energy -1.390 eV/atom

Ba3B2O6
Space group Pnnm (No. 58), 22 atoms in the conventional cell
Cell: a = 5.135 Å, b = 7.051 Å, c = 10.209 Å
Ba ×2 at 0.5000 0.0000 0.0000; neighbours 6 O at 2.61–2.69 Å
Ba ×4 at 0.0000 0.0000 0.3112; neighbours 6 O at 2.68 Å
B ×4 at 0.5245 0.7659 0.5000; neighbours 3 O at 1.38–1.39 Å
O ×4 at 0.2648 0.8157 0.5000; neighbours 1 B at 1.38 Å, 3 Ba at 2.61–2.69 Å
O ×8 at 0.1547 0.7684 0.8825; neighbours 1 B at 1.39 Å, 3 Ba at 2.68 Å
Volume 184.8 Å³ per formula unit, formation energy -3.065 eV/atom

Sm3BiRu4O14
Space group R-3m (No. 166), 66 atoms in the conventional cell
Cell: a = 7.260 Å, c = 17.608 Å
Sm ×9 at 0.5000 0.5000 0.5000; neighbours 8 O at 2.21–2.49 Å
Bi ×3 at 0.0000 0.0000 0.0000; neighbours 8 O at 2.24–2.51 Å
Ru ×3 at 0.6667 0.3333 0.8333; neighbours 6 O at 2.00 Å
Ru ×9 at 0.5000 0.5000 0.0000; neighbours 6 O at 1.99 Å
O ×6 at 0.6667 0.3333 0.4606; neighbours 3 Sm at 2.21 Å, 1 Bi at 2.24 Å
O ×18 at 0.5275 0.0549 0.8887; neighbours 2 Ru at 1.99 Å, 2 Sm at 2.49 Å
O ×18 at 0.8040 0.6080 0.0266; neighbours 2 Ru at 1.99 Å, 1 Sm at 2.49 Å, 1 Bi at 2.51 Å
Volume 267.9 Å³ per formula unit, formation energy -2.031 eV/atom

Pr6S3O2F8
Space group Pm (No. 6), 38 atoms in the conventional cell
Cell: a = 13.459 Å, b = 3.853 Å, c = 13.558 Å, β = 119.74 °
Pr ×1 at 0.4724 0.0000 0.8615; neighbours 3 F at 2.36–2.50 Å, 2 O at 2.41 Å, 4 S at 3.02–3.10 Å
Pr ×1 at 0.1311 0.0000 0.6045; neighbours 3 O at 2.37 Å, 2 F at 2.41–2.52 Å, 4 S at 3.04–3.19 Å
Pr ×1 at 0.3866 0.0000 0.5248; neighbours 3 F at 2.37–2.49 Å, 2 O at 2.43 Å, 4 S at 3.01–3.06 Å
Pr ×1 at 0.5368 0.5000 0.1397; neighbours 4 F at 2.33–2.55 Å, 1 O at 2.36 Å, 4 S at 2.91–3.06 Å
Pr ×1 at 0.8726 0.5000 0.3969; neighbours 3 O at 2.36 Å, 2 F at 2.41–2.49 Å, 4 S at 3.07–3.17 Å
Pr ×1 at 0.6069 0.5000 0.4640; neighbours 4 F at 2.32–2.54 Å, 1 O at 2.35 Å, 4 S at 2.96–3.01 Å
Pr ×1 at 0.7172 0.0000 0.7725; neighbours 7 F at 2.35–2.46 Å, 2 S at 2.95 Å
Pr ×1 at 0.2251 0.0000 0.9442; neighbours 7 F at 2.37–2.48 Å, 2 S at 2.94 Å
Pr ×1 at 0.0518 0.0000 0.2886; neighbours 1 O at 2.32 Å, 6 F at 2.43–2.49 Å, 2 S at 2.97 Å
Pr ×1 at 0.2918 0.5000 0.2390; neighbours 1 O at 2.35 Å, 6 F at 2.40–2.52 Å, 2 S at 2.97 Å
Pr ×1 at 0.7621 0.5000 0.0539; neighbours 1 O at 2.36 Å, 6 F at 2.44 Å, 2 S at 2.93 Å
Pr ×1 at 0.9438 0.5000 0.7062; neighbours 1 O at 2.29 Å, 6 F at 2.43–2.51 Å, 2 S at 2.94 Å
S ×1 at 0.8016 0.0000 0.5274; neighbours 6 Pr at 2.94–3.07 Å
S ×1 at 0.4761 0.0000 0.2775; neighbours 6 Pr at 2.96–3.06 Å
S ×1 at 0.7184 0.0000 0.1910; neighbours 6 Pr at 2.91–3.17 Å
S ×1 at 0.1943 0.5000 0.4711; neighbours 6 Pr at 2.97–3.04 Å
S ×1 at 0.5309 0.5000 0.7189; neighbours 6 Pr at 2.95–3.10 Å
S ×1 at 0.2809 0.5000 0.8147; neighbours 6 Pr at 2.94–3.19 Å
O ×1 at 0.9804 0.0000 0.4129; neighbours 4 Pr at 2.32–2.37 Å
O ×1 at 0.4200 0.5000 0.4359; neighbours 4 Pr at 2.35–2.43 Å
O ×1 at 0.5617 0.5000 0.9794; neighbours 4 Pr at 2.36–2.41 Å
O ×1 at 0.0201 0.5000 0.5884; neighbours 4 Pr at 2.29–2.38 Å
F ×1 at 0.9020 0.0000 0.7960; neighbours 3 Pr at 2.35–2.49 Å
F ×1 at 0.2062 0.0000 0.1089; neighbours 3 Pr at 2.37–2.48 Å
F ×1 at 0.8904 0.0000 0.0955; neighbours 3 Pr at 2.44–2.46 Å
F ×1 at 0.0987 0.5000 0.2046; neighbours 3 Pr at 2.40–2.47 Å
F ×1 at 0.7991 0.5000 0.8947; neighbours 3 Pr at 2.42–2.44 Å
F ×1 at 0.1021 0.5000 0.9040; neighbours 3 Pr at 2.42–2.46 Å
F ×1 at 0.6797 0.0000 0.9275; neighbours 4 Pr at 2.39–2.47 Å
F ×1 at 0.0696 0.0000 0.7527; neighbours 4 Pr at 2.39–2.52 Å
F ×1 at 0.2502 0.0000 0.3200; neighbours 4 Pr at 2.42–2.49 Å
F ×1 at 0.3227 0.5000 0.0702; neighbours 4 Pr at 2.48–2.55 Å
F ×1 at 0.9268 0.5000 0.2462; neighbours 4 Pr at 2.43–2.49 Å
F ×1 at 0.7445 0.5000 0.6771; neighbours 4 Pr at 2.45–2.54 Å
F ×1 at 0.3331 0.0000 0.6674; neighbours 3 Pr at 2.36–2.41 Å
F ×1 at 0.6707 0.5000 0.3330; neighbours 3 Pr at 2.32–2.41 Å
F ×1 at 0.5885 0.0000 0.5660; neighbours 4 Pr at 2.45–2.49 Å
F ×1 at 0.4331 0.0000 0.0233; neighbours 4 Pr at 2.44–2.50 Å
Volume 305.3 Å³ per formula unit, formation energy -3.821 eV/atom

Nd3Au
Space group I4/mmm (No. 139), 8 atoms in the conventional cell
Cell: a = 4.591 Å, c = 10.060 Å
Nd ×4 at 0.0000 0.5000 0.2500; neighbours 12 Nd at 3.25–4.59 Å, 4 Au at 3.41 Å
Nd ×2 at 0.5000 0.5000 0.0000; neighbours 4 Au at 3.25 Å, 12 Nd at 3.41–4.59 Å
Au ×2 at 0.5000 0.5000 0.5000; neighbours 12 Nd at 3.25–3.41 Å
Volume 106.0 Å³ per formula unit, formation energy -0.238 eV/atom

Ba5Ga5Pb
Space group P-6m2 (No. 187), 11 atoms in the conventional cell
Cell: a = 5.970 Å, c = 10.854 Å
Ba ×2 at 0.3333 0.6667 0.3310; neighbours 9 Ga at 3.45–3.51 Å, 1 Pb at 3.59 Å, 7 Ba at 3.67–4.98 Å
Ba ×2 at 0.0000 0.0000 0.2042; neighbours 6 Ga at 3.58–3.68 Å, 7 Ba at 3.71–4.43 Å, 3 Pb at 4.10 Å
Ba ×1 at 0.6667 0.3333 0.0000; neighbours 3 Pb at 3.45 Å, 2 Ga at 3.51 Å, 12 Ba at 4.10–4.98 Å
Ga ×2 at 0.6667 0.3333 0.6771; neighbours 3 Ga at 2.68 Å, 7 Ba at 3.45–3.68 Å
Ga ×3 at 0.8471 0.1529 0.5000; neighbours 4 Ga at 2.68–2.74 Å, 6 Ba at 3.51–3.58 Å
Pb ×1 at 0.3333 0.6667 0.0000; neighbours 11 Ba at 3.45–4.10 Å
Volume 335.0 Å³ per formula unit, formation energy -0.588 eV/atom

Cs2KMoBr6
Space group Fm-3m (No. 225), 40 atoms in the conventional cell
Cell: a = 11.235 Å
Cs ×8 at 0.2500 0.7500 0.7500; neighbours 12 Br at 3.98 Å
K ×4 at 0.5000 0.0000 0.5000; neighbours 6 Br at 3.04 Å
Mo ×4 at 0.5000 0.5000 0.5000; neighbours 6 Br at 2.58 Å
Br ×24 at 0.7294 0.0000 0.0000; neighbours 1 Mo at 2.58 Å, 1 K at 3.04 Å, 4 Cs at 3.98 Å
Volume 354.5 Å³ per formula unit, formation energy -1.521 eV/atom

NdRuGe
Space group P4/nmm (No. 129), 6 atoms in the conventional cell, origin choice 2
Cell: a = 4.278 Å, c = 6.734 Å
Nd ×2 at 0.7500 0.7500 0.3140; neighbours 4 Ru at 3.01 Å, 6 Ge at 3.13–3.43 Å, 8 Nd at 3.93–4.28 Å
Ge ×2 at 0.7500 0.7500 0.8052; neighbours 4 Ru at 2.51 Å, 6 Nd at 3.13–3.43 Å
Ru ×2 at 0.7500 0.2500 0.0000; neighbours 4 Ge at 2.51 Å, 4 Nd at 3.01 Å, 4 Ru at 3.03 Å
Volume 61.6 Å³ per formula unit, formation energy -0.736 eV/atom